Crystal structures (computed, ±1.2 kcal/mol per atom)

### Mn
Space group Fm-3m (No. 225), 4 atoms in the conventional cell
Cell: a = 3.621 Å
Mn ×4 at 0.0000 0.0000 0.0000
Volume 11.9 Å³ per formula unit, formation energy 1 kcal/mol
Same arrangement of atoms: Pa

### LiMnP2
Space group P4/mmm (No. 123), 4 atoms in the conventional cell
Cell: a = 2.648 Å, c = 9.217 Å
Li ×1 at 0.5000 0.5000 0.5000
Mn ×1 at 0.5000 0.5000 0.0000
P ×2 at 0.5000 0.5000 0.2509
Volume 64.6 Å³ per formula unit, formation energy 19 kcal/mol


Crystal structures (±0.05 eV per atom)

### NaNdHf4O12
Space group Amm2 (No. 38), 36 atoms in the conventional cell
Cell: a = 8.313 Å, b = 8.259 Å, c = 7.619 Å
Na ×2 at 0.0000 0.5000 0.0389; neighbours 6 O at 2.27–2.72 Å
Nd ×2 at 0.5000 0.5000 0.4436; neighbours 10 O at 2.37–2.97 Å
Hf ×8 at 0.7703 0.2733 0.7506; neighbours 6 O at 1.97–2.32 Å
O ×8 at 0.7088 0.8099 0.9959; neighbours 2 Hf at 2.03–2.06 Å, 1 Nd at 2.37 Å
O ×4 at 0.7977 0.5000 0.8238; neighbours 2 Hf at 1.97 Å, 1 Na at 2.35 Å
O ×4 at 0.7160 0.5000 0.2169; neighbours 2 Hf at 2.32 Å, 1 Nd at 2.49 Å, 1 Na at 2.72 Å
O ×4 at 0.5000 0.2772 0.7489; neighbours 2 Hf at 2.25 Å, 2 Nd at 2.73–2.97 Å
O ×4 at 0.0000 0.7153 0.2246; neighbours 2 Hf at 1.98 Å, 1 Na at 2.27 Å
Volume 261.5 Å³ per formula unit, formation energy -52.47 eV per formula unit

### LiV2P3O12
Space group P1 (No. 1), 36 atoms in the conventional cell
Cell: a = 7.364 Å, b = 8.303 Å, c = 8.663 Å, α = 76.09 °, β = 67.44 °, γ = 89.13 °
Li ×1 at 0.1782 0.0574 0.4349; neighbours 5 O at 1.96–2.06 Å
Li ×1 at 0.6670 0.0204 0.6193; neighbours 5 O at 1.89–2.47 Å
V ×1 at 0.4050 0.0249 0.0027; neighbours 6 O at 1.70–2.14 Å, 1 P at 2.32 Å
V ×1 at 0.6068 0.4027 0.7678; neighbours 5 O at 1.88–2.07 Å
V ×1 at 0.2949 0.4836 0.3528; neighbours 5 O at 1.91–2.09 Å
V ×1 at 0.8159 0.9263 0.0214; neighbours 5 O at 1.64–2.04 Å
P ×1 at 0.0648 0.7774 0.2172; neighbours 4 O at 1.50–1.61 Å
P ×1 at 0.3090 0.6948 0.6328; neighbours 3 O at 1.54–1.69 Å
P ×1 at 0.6520 0.6795 0.9569; neighbours 4 O at 1.50–1.59 Å
P ×1 at 0.2831 0.2614 0.0899; neighbours 3 O at 1.51 Å, 1 V at 2.32 Å
P ×1 at 0.5921 0.3828 0.4045; neighbours 3 O at 1.52–1.63 Å
P ×1 at 0.9831 0.2053 0.6877; neighbours 4 O at 1.50–1.63 Å
O ×1 at 0.6264 0.8738 0.9161; neighbours 1 P at 1.59 Å, 2 V at 2.04–2.06 Å, 1 Li at 2.47 Å
O ×1 at 0.2217 0.8433 0.0352; neighbours 1 P at 1.53 Å, 1 V at 1.93 Å
O ×1 at 0.2704 0.8973 0.6074; neighbours 1 O at 1.53 Å, 1 P at 1.68 Å, 1 Li at 2.06 Å
O ×1 at 0.4849 0.8544 0.5574; neighbours 1 O at 1.53 Å, 1 P at 1.69 Å, 1 Li at 2.22 Å
O ×1 at 0.8627 0.8372 0.2193; neighbours 1 P at 1.56 Å, 1 V at 1.86 Å
O ×1 at 0.8399 0.7014 0.9934; neighbours 1 P at 1.56 Å, 1 V at 1.94 Å
O ×1 at 0.3079 0.6432 0.4745; neighbours 1 P at 1.54 Å, 1 V at 1.91 Å
O ×1 at 0.4820 0.5917 0.1196; neighbours 1 P at 1.51 Å, 1 V at 1.95 Å
O ×1 at 0.6432 0.0521 0.0815; neighbours 2 V at 1.64–2.14 Å
O ×1 at 0.9165 0.1124 0.5877; neighbours 1 P at 1.50 Å, 2 Li at 1.89–1.99 Å
O ×1 at 0.6889 0.6186 0.7990; neighbours 1 P at 1.50 Å, 1 V at 2.01 Å
O ×1 at 0.0634 0.5960 0.2964; neighbours 1 P at 1.50 Å, 1 V at 2.09 Å
O ×1 at 0.8412 0.3199 0.7789; neighbours 1 P at 1.52 Å, 1 V at 1.88 Å
O ×1 at 0.2477 0.2866 0.2657; neighbours 1 P at 1.51 Å, 1 Li at 2.04 Å, 1 V at 2.04 Å
O ×1 at 0.1044 0.8828 0.3366; neighbours 1 O at 1.47 Å, 1 P at 1.61 Å, 1 Li at 2.02 Å
O ×1 at 0.5021 0.1603 0.8045; neighbours 2 V at 1.70–2.07 Å, 1 Li at 2.18 Å
O ×1 at 0.3606 0.4201 0.9454; neighbours 1 P at 1.52 Å, 1 V at 1.91 Å
O ×1 at 0.6350 0.4527 0.5352; neighbours 1 P at 1.52 Å, 1 V at 1.89 Å
O ×1 at 0.1421 0.1445 0.0720; neighbours 1 P at 1.51 Å, 1 V at 2.10 Å
O ×1 at 0.1843 0.2993 0.5809; neighbours 1 P at 1.52 Å, 1 V at 2.06 Å
O ×1 at 0.6204 0.1848 0.4240; neighbours 1 O at 1.56 Å, 1 P at 1.63 Å, 1 Li at 2.04 Å
O ×1 at 0.7872 0.3138 0.2812; neighbours 1 O at 1.56 Å, 1 P at 1.62 Å
O ×1 at 0.9996 0.0575 0.8428; neighbours 1 P at 1.63 Å, 1 V at 1.74 Å
O ×1 at 0.3157 0.9400 0.2574; neighbours 1 O at 1.47 Å, 1 Li at 1.96 Å, 1 V at 1.99 Å
Volume 236.5 Å³ per formula unit, formation energy -35.01 eV per formula unit

### Na2ZnZrP2SO12
Space group Cc (No. 9), 76 atoms in the conventional cell
Cell: a = 15.187 Å, b = 8.858 Å, c = 8.847 Å, β = 124.30 °
Na ×4 at 0.6886 0.0700 0.2640; neighbours 9 O at 2.30–3.03 Å
Na ×4 at 0.7723 0.7388 0.5190; neighbours 6 O at 2.25–2.72 Å
Zr ×4 at 0.5986 0.7510 0.0629; neighbours 6 O at 1.99–2.17 Å
Zn ×4 at 0.8991 0.7490 0.9438; neighbours 6 O at 1.99–2.30 Å
P ×4 at 0.4998 0.9574 0.2610; neighbours 4 O at 1.50–1.57 Å
P ×4 at 0.8461 0.9006 0.2294; neighbours 4 O at 1.51–1.56 Å
S ×4 at 0.6429 0.4017 0.2407; neighbours 4 O at 1.44–1.49 Å
O ×4 at 0.9536 0.5697 0.1083; neighbours 1 P at 1.50 Å, 1 Zn at 1.99 Å, 1 Na at 3.02 Å
O ×4 at 0.0393 0.8714 0.0770; neighbours 1 S at 1.44 Å, 1 Zn at 2.07 Å
O ×4 at 0.8307 0.8598 0.0505; neighbours 1 P at 1.51 Å, 1 Zn at 2.01 Å, 1 Na at 2.30 Å
O ×4 at 0.5760 0.9575 0.9462; neighbours 1 P at 1.57 Å, 1 Zr at 2.03 Å, 2 Na at 2.53–2.95 Å
O ×4 at 0.4538 0.6651 0.8931; neighbours 1 P at 1.56 Å, 1 Zr at 1.99 Å
O ×4 at 0.6484 0.6459 0.9066; neighbours 1 S at 1.48 Å, 1 Zr at 2.13 Å, 1 Na at 3.03 Å
O ×4 at 0.9195 0.6377 0.7652; neighbours 1 P at 1.50 Å, 1 Zn at 2.03 Å, 1 Na at 2.25 Å
O ×4 at 0.8377 0.9306 0.7452; neighbours 1 P at 1.51 Å, 1 Zn at 2.17 Å, 2 Na at 2.36 Å
O ×4 at 0.7253 0.6766 0.7349; neighbours 1 S at 1.46 Å, 1 Zn at 2.30 Å, 2 Na at 2.36–2.45 Å
O ×4 at 0.5793 0.8522 0.2497; neighbours 1 P at 1.57 Å, 1 Zr at 2.04 Å, 2 Na at 2.50–2.72 Å
O ×4 at 0.6634 0.5669 0.2588; neighbours 1 S at 1.49 Å, 1 Zr at 2.17 Å, 1 Na at 2.46 Å
O ×4 at 0.7583 0.8237 0.2435; neighbours 1 P at 1.56 Å, 1 Zr at 2.12 Å, 2 Na at 2.44–2.48 Å
Volume 245.8 Å³ per formula unit, formation energy -47.34 eV per formula unit

### Ni4P3O12
Space group Pnnm (No. 58), 76 atoms in the conventional cell
Cell: a = 9.353 Å, b = 16.148 Å, c = 5.925 Å
Ni ×4 at 0.0347 0.5898 0.0000; neighbours 5 O at 1.86–2.01 Å
Ni ×4 at 0.4886 0.6412 0.0000; neighbours 6 O at 1.94–2.16 Å
Ni ×8 at 0.2538 0.7988 0.7520; neighbours 6 O at 1.98–2.19 Å
P ×4 at 0.7025 0.5363 0.0000; neighbours 4 O at 1.48–1.60 Å
P ×4 at 0.5497 0.8399 0.0000; neighbours 4 O at 1.53–1.58 Å
P ×4 at 0.9548 0.7792 0.0000; neighbours 4 O at 1.52–1.61 Å
O ×4 at 0.8716 0.5225 0.0000; neighbours 1 P at 1.60 Å, 2 Ni at 1.87–2.01 Å
O ×4 at 0.6186 0.7508 0.0000; neighbours 1 P at 1.58 Å, 3 Ni at 2.11–2.15 Å
O ×4 at 0.8992 0.6851 0.0000; neighbours 1 P at 1.61 Å, 3 Ni at 1.99–2.04 Å
O ×4 at 0.3571 0.5485 0.0000; neighbours 1 P at 1.48 Å, 1 Ni at 1.94 Å
O ×4 at 0.1176 0.7747 0.0000; neighbours 1 P at 1.52 Å, 2 Ni at 1.98 Å
O ×4 at 0.6136 0.1668 0.0000; neighbours 1 P at 1.53 Å, 2 Ni at 2.00 Å
O ×8 at 0.5994 0.8859 0.7886; neighbours 1 P at 1.53 Å, 1 Ni at 1.86 Å
O ×8 at 0.6591 0.5908 0.7969; neighbours 1 P at 1.55 Å, 2 Ni at 2.01–2.16 Å
O ×8 at 0.8902 0.8111 0.7816; neighbours 1 P at 1.52 Å, 2 Ni at 2.06–2.19 Å
Volume 223.7 Å³ per formula unit, formation energy -36.31 eV per formula unit

### CeZn3
Space group Pnma (No. 62), 16 atoms in the conventional cell
Cell: a = 6.560 Å, b = 4.585 Å, c = 10.372 Å
Ce ×4 at 0.2511 0.2500 0.6501; neighbours 15 Zn at 3.06–3.47 Å, 8 Ce at 3.88–5.08 Å
Zn ×4 at 0.5574 0.2500 0.1293; neighbours 5 Zn at 2.51–2.75 Å, 5 Ce at 3.07–3.47 Å
Zn ×4 at 0.9405 0.2500 0.1309; neighbours 5 Zn at 2.51–2.75 Å, 5 Ce at 3.06–3.46 Å
Zn ×4 at 0.2489 0.2500 0.9515; neighbours 6 Zn at 2.74 Å, 5 Ce at 3.08–3.46 Å
Volume 78.0 Å³ per formula unit, formation energy -1.37 eV per formula unit

### LiTiPO4F
Space group P-1 (No. 2), 16 atoms in the conventional cell
Cell: a = 5.160 Å, b = 5.368 Å, c = 7.307 Å, α = 106.68 °, β = 108.48 °, γ = 98.37 °
Li ×2 at 0.2646 0.6153 0.1845; neighbours 1 F at 1.89 Å, 4 O at 2.05–2.13 Å
Ti ×1 at 0.0000 0.0000 0.0000; neighbours 4 O at 1.94–2.08 Å, 2 F at 2.01 Å
Ti ×1 at 0.0000 0.0000 0.5000; neighbours 4 O at 1.99–2.03 Å, 2 F at 2.02 Å
P ×2 at 0.3203 0.6331 0.7635; neighbours 4 O at 1.51–1.55 Å
O ×2 at 0.3688 0.2429 0.0858; neighbours 1 P at 1.54 Å, 1 Ti at 1.94 Å, 1 Li at 2.13 Å
O ×2 at 0.6884 0.6648 0.3349; neighbours 1 P at 1.54 Å, 1 Ti at 1.99 Å, 1 Li at 2.05 Å
O ×2 at 0.7569 0.2320 0.3938; neighbours 1 P at 1.51 Å, 1 Ti at 2.03 Å
O ×2 at 0.8702 0.3436 0.1094; neighbours 1 P at 1.55 Å, 1 Ti at 2.08 Å, 2 Li at 2.12 Å
F ×2 at 0.1378 0.9266 0.2648; neighbours 1 Li at 1.89 Å, 2 Ti at 2.01 Å
Volume 88.8 Å³ per formula unit, formation energy -23.66 eV per formula unit